# Relaxed crystal structures (computed, ±3 kJ/mol per atom)

### Cs5AgCoCl8
Space group Fmm2 (No. 42), 120 atoms in the conventional cell
Cell: a = 12.777 Å, b = 23.647 Å, c = 12.781 Å
Cs ×8; neighbours 10 Cl at 3.51–3.74 Å
Cs ×16; neighbours 8 Cl at 3.38–3.59 Å
Cs ×8; neighbours 8 Cl at 3.36–3.63 Å
Cs ×8; neighbours 8 Cl at 3.35–3.52 Å
Co ×8; neighbours 4 Cl at 2.27 Å
Ag ×8; neighbours 3 Cl at 2.44–2.79 Å
Cl ×16; neighbours 1 Co at 2.27 Å, 5 Cs at 3.49–3.74 Å
Cl ×8; neighbours 1 Co at 2.27 Å, 5 Cs at 3.54–3.72 Å
Cl ×8; neighbours 1 Co at 2.27 Å, 5 Cs at 3.39–3.73 Å
Cl ×8; neighbours 1 Ag at 2.79 Å, 6 Cs at 3.38–3.63 Å
Cl ×4; neighbours 6 Cs at 3.36–3.49 Å
Cl ×4; neighbours 6 Cs at 3.35–3.56 Å
Cl ×16; neighbours 1 Ag at 2.44 Å, 5 Cs at 3.40–3.51 Å
Volume 482.7 Å³ per formula unit, formation energy -2728 kJ/mol

---

### Ag3CrClO4
Space group P4/nmm (No. 129), 18 atoms in the conventional cell
Cell: a = 7.370 Å, c = 5.255 Å
Cr ×2; neighbours 4 O at 1.66 Å
Ag ×2; neighbours 4 O at 2.40 Å, 2 Cl at 2.50–2.75 Å
Ag ×4; neighbours 4 O at 2.52 Å, 2 Cl at 2.69 Å
Cl ×2; neighbours 6 Ag at 2.50–2.75 Å
O ×8; neighbours 1 Cr at 1.66 Å, 3 Ag at 2.40–2.52 Å
Volume 142.7 Å³ per formula unit, formation energy -844 kJ/mol

---

### CsAgCl3
Space group I4/mmm (No. 139), 20 atoms in the conventional cell
Cell: a = 7.143 Å, c = 10.539 Å
Cs ×4; neighbours 12 Cl at 3.58–3.65 Å
Ag ×2; neighbours 6 Cl at 2.39–2.66 Å
Ag ×2; neighbours 6 Cl at 2.39–2.88 Å
Cl ×8; neighbours 2 Ag at 2.39–2.66 Å, 4 Cs at 3.65 Å
Cl ×4; neighbours 2 Ag at 2.39–2.88 Å, 4 Cs at 3.58 Å
Volume 134.4 Å³ per formula unit, formation energy -612 kJ/mol

---

### Cs2AgInCl6
Space group Fm-3m (No. 225), 40 atoms in the conventional cell
Cell: a = 10.394 Å
Cs ×8; neighbours 12 Cl at 3.68 Å
In ×4; neighbours 6 Cl at 2.50 Å
Ag ×4; neighbours 6 Cl at 2.70 Å
Cl ×24; neighbours 1 In at 2.50 Å, 1 Ag at 2.70 Å, 4 Cs at 3.68 Å
Volume 280.7 Å³ per formula unit, formation energy -1632 kJ/mol